## Relaxed crystal structures (calculated, ±0.03 eV/atom)

Li7Co3Mn2O12
Space group C2/m (No. 12), 48 atoms in the conventional cell
Cell: a = 12.213 Å, b = 2.838 Å, c = 11.743 Å, β = 104.61 °
Li ×4 at 0.6556 0.5000 0.4365; neighbours 6 O at 1.97–2.42 Å
Li ×4 at 0.5005 0.0000 0.7255; neighbours 6 O at 1.84–2.41 Å
Li ×4 at 0.6596 0.5000 0.9059; neighbours 6 O at 1.96–2.22 Å
Li ×2 at 0.5000 0.0000 0.5000; neighbours 6 O at 2.05–2.08 Å
Mn ×4 at 0.6656 0.5000 0.1669; neighbours 6 O at 1.87–1.95 Å
Co ×4 at 0.6652 0.5000 0.6645; neighbours 6 O at 1.84–2.02 Å
Co ×2 at 0.5000 0.0000 0.0000; neighbours 6 O at 1.91 Å
O ×4 at 0.6647 0.0000 0.2721; neighbours 2 Mn at 1.88 Å, 1 Co at 2.02 Å, 3 Li at 2.03–2.42 Å
O ×4 at 0.5094 0.5000 0.6279; neighbours 1 Co at 1.84 Å, 5 Li at 1.84–2.05 Å
O ×4 at 0.3251 0.0000 0.4377; neighbours 2 Co at 1.88 Å, 4 Li at 2.02–2.08 Å
O ×4 at 0.6765 0.0000 0.7881; neighbours 1 Mn at 1.87 Å, 2 Co at 2.01 Å, 3 Li at 2.03–2.09 Å
O ×4 at 0.3379 0.0000 0.9483; neighbours 1 Co at 1.92 Å, 2 Mn at 1.95 Å, 3 Li at 2.11–2.22 Å
O ×4 at 0.5040 0.5000 0.1098; neighbours 2 Co at 1.91 Å, 1 Mn at 1.92 Å, 3 Li at 1.96–2.41 Å
Volume 196.9 Å³ per formula unit, formation energy -1.878 eV/atom

Li7Co3Mn2O12
Space group Cm (No. 8), 48 atoms in the conventional cell
Cell: a = 14.945 Å, b = 2.828 Å, c = 9.968 Å, β = 108.55 °
Li ×2 at 0.8309 0.0000 0.2768; neighbours 6 O at 1.96–2.41 Å
Li ×2 at 0.6610 0.5000 0.7354; neighbours 6 O at 1.94–2.28 Å
Li ×2 at 0.5043 0.0000 0.2670; neighbours 6 O at 1.93–2.25 Å
Li ×2 at 0.8280 0.0000 0.7145; neighbours 6 O at 1.96–2.36 Å
Li ×2 at 0.6692 0.5000 0.2697; neighbours 6 O at 1.89–2.35 Å
Li ×2 at 0.9974 0.5000 0.7362; neighbours 6 O at 1.95–2.16 Å
Li ×2 at 0.8308 0.5000 0.4967; neighbours 6 O at 2.05–2.08 Å
Mn ×2 at 0.5029 0.5000 0.9981; neighbours 6 O at 1.84–1.96 Å
Mn ×2 at 0.8342 0.5000 0.9995; neighbours 6 O at 1.84–1.98 Å
Co ×2 at 0.6703 0.0000 0.0046; neighbours 6 O at 2.03–2.13 Å
Co ×2 at 0.9968 0.0000 0.5031; neighbours 6 O at 1.81–1.97 Å
Co ×2 at 0.6668 0.0000 0.4979; neighbours 6 O at 1.83–1.97 Å
O ×2 at 0.7655 0.0000 0.8851; neighbours 2 Mn at 1.90 Å, 1 Co at 2.13 Å, 3 Li at 2.19–2.28 Å
O ×2 at 0.5855 0.5000 0.3936; neighbours 3 Co at 1.94–1.97 Å, 3 Li at 2.02 Å
O ×2 at 0.9244 0.5000 0.8913; neighbours 3 Mn at 1.93–1.98 Å, 3 Li at 2.16–2.36 Å
O ×2 at 0.7394 0.0000 0.3802; neighbours 1 Co at 1.83 Å, 5 Li at 1.89–2.05 Å
O ×2 at 0.5809 0.5000 0.8880; neighbours 1 Mn at 1.84 Å, 2 Co at 2.04 Å, 3 Li at 2.16–2.21 Å
O ×2 at 0.9272 0.5000 0.3898; neighbours 2 Co at 1.90 Å, 4 Li at 1.93–2.08 Å
O ×2 at 0.9236 0.0000 0.6173; neighbours 1 Co at 1.81 Å, 5 Li at 1.95–2.08 Å
O ×2 at 0.7611 0.5000 0.1169; neighbours 1 Mn at 1.84 Å, 2 Co at 2.03 Å, 3 Li at 2.14–2.35 Å
O ×2 at 0.5784 0.0000 0.6085; neighbours 3 Co at 1.94–1.97 Å, 3 Li at 2.02 Å
O ×2 at 0.9135 0.0000 0.1051; neighbours 3 Mn at 1.93–1.96 Å, 3 Li at 2.25–2.41 Å
O ×2 at 0.7375 0.5000 0.6103; neighbours 2 Co at 1.90 Å, 4 Li at 1.94–2.06 Å
O ×2 at 0.5701 0.0000 0.1144; neighbours 2 Mn at 1.90 Å, 3 Li at 2.06–2.26 Å, 1 Co at 2.12 Å
Volume 199.7 Å³ per formula unit, formation energy -1.857 eV/atom

Li4Co2MnO7
Space group Cm (No. 8), 56 atoms in the conventional cell
Cell: a = 28.306 Å, b = 2.808 Å, c = 5.711 Å, β = 96.77 °
Li ×2 at 0.0082 0.0000 0.4956; neighbours 6 O at 1.92–2.37 Å
Li ×2 at 0.0718 0.5000 0.7739; neighbours 6 O at 1.95–2.16 Å
Li ×2 at 0.1328 0.0000 0.0887; neighbours 6 O at 1.92–2.40 Å
Li ×2 at 0.4294 0.0000 0.2182; neighbours 6 O at 1.95–2.14 Å
Li ×2 at 0.3594 0.5000 0.9304; neighbours 6 O at 2.00–2.14 Å
Li ×2 at 0.2883 0.0000 0.6402; neighbours 6 O at 2.01–2.11 Å
Li ×2 at 0.2119 0.5000 0.3543; neighbours 6 O at 1.92–2.15 Å
Li ×2 at 0.0719 0.5000 0.2991; neighbours 6 O at 1.96–2.09 Å
Mn ×2 at 0.0022 0.0000 0.0028; neighbours 6 O at 1.75–2.03 Å, 2 Mn at 2.81 Å
Mn ×2 at 0.2138 0.5000 0.8568; neighbours 6 O at 1.85–1.95 Å, 2 Mn at 2.81 Å
Co ×2 at 0.1415 0.0000 0.5669; neighbours 6 O at 1.83–2.05 Å
Co ×2 at 0.2863 0.0000 0.1430; neighbours 6 O at 1.89–1.93 Å
Co ×2 at 0.3570 0.5000 0.4277; neighbours 6 O at 1.89–1.93 Å
Co ×2 at 0.4278 0.0000 0.7118; neighbours 6 O at 1.90–1.92 Å
O ×2 at 0.4955 0.0000 0.7644; neighbours 1 Co at 1.90 Å, 2 Mn at 1.95 Å, 3 Li at 2.14 Å
O ×2 at 0.0645 0.0000 0.0268; neighbours 1 Mn at 1.75 Å, 5 Li at 1.92–2.09 Å
O ×2 at 0.1438 0.5000 0.3470; neighbours 2 Co at 1.89 Å, 4 Li at 1.92–2.03 Å
O ×2 at 0.4241 0.5000 0.4827; neighbours 3 Co at 1.89–1.91 Å, 3 Li at 2.08–2.37 Å
O ×2 at 0.3536 0.0000 0.1978; neighbours 3 Co at 1.89–1.92 Å, 3 Li at 2.09–2.14 Å
O ×2 at 0.2833 0.5000 0.9111; neighbours 2 Co at 1.92 Å, 1 Mn at 1.95 Å, 3 Li at 2.11–2.14 Å
O ×2 at 0.2144 0.0000 0.6313; neighbours 2 Mn at 1.91 Å, 1 Co at 2.05 Å, 3 Li at 2.09–2.11 Å
O ×2 at 0.4984 0.0000 0.2230; neighbours 2 Mn at 1.90 Å, 4 Li at 1.95–2.09 Å
O ×2 at 0.0766 0.0000 0.5410; neighbours 1 Co at 1.83 Å, 5 Li at 1.92–1.96 Å
O ×2 at 0.1480 0.5000 0.8108; neighbours 1 Mn at 1.85 Å, 2 Co at 1.97 Å, 3 Li at 2.14–2.20 Å
O ×2 at 0.4301 0.5000 0.9406; neighbours 2 Co at 1.91 Å, 3 Li at 2.00–2.12 Å, 1 Mn at 2.03 Å
O ×2 at 0.3595 0.0000 0.6564; neighbours 3 Co at 1.91 Å, 3 Li at 2.01–2.10 Å
O ×2 at 0.2883 0.5000 0.3698; neighbours 3 Co at 1.91–1.93 Å, 3 Li at 2.09–2.15 Å
O ×2 at 0.2176 0.0000 0.0879; neighbours 2 Mn at 1.92 Å, 1 Co at 1.93 Å, 3 Li at 2.09–2.40 Å
Volume 112.7 Å³ per formula unit, formation energy -1.896 eV/atom

Li7Co3Mn2O12
Space group P1 (No. 1), 24 atoms in the conventional cell
Cell: a = 2.846 Å, b = 4.974 Å, c = 13.956 Å, α = 89.02 °, β = 88.86 °, γ = 89.55 °
Li ×1 at 0.0270 0.3370 0.1725; neighbours 6 O at 2.02–2.12 Å
Li ×1 at 0.5186 0.1865 0.3503; neighbours 6 O at 1.87–2.34 Å
Li ×1 at 0.0027 0.0115 0.4968; neighbours 6 O at 2.08–2.30 Å
Li ×1 at 0.4725 0.8219 0.6582; neighbours 6 O at 1.92–2.28 Å
Li ×1 at 0.9750 0.6645 0.8249; neighbours 6 O at 2.04–2.14 Å
Li ×1 at 0.4757 0.4948 0.9906; neighbours 6 O at 2.01–2.36 Å
Li ×1 at 0.5076 0.4980 0.4987; neighbours 6 O at 1.99–2.10 Å
Mn ×1 at 0.9957 0.9996 0.9967; neighbours 6 O at 1.88–2.17 Å
Mn ×1 at 0.5284 0.8362 0.1707; neighbours 6 O at 1.86–1.96 Å
Co ×1 at 0.0140 0.6684 0.3400; neighbours 6 O at 1.82–2.03 Å
Co ×1 at 0.9949 0.3321 0.6627; neighbours 6 O at 1.77–1.97 Å
Co ×1 at 0.4769 0.1614 0.8304; neighbours 6 O at 1.88–1.97 Å
O ×1 at 0.5501 0.1492 0.0857; neighbours 3 Mn at 1.91–2.17 Å, 3 Li at 2.07–2.17 Å
O ×1 at 0.0201 0.9792 0.2433; neighbours 2 Mn at 1.89 Å, 3 Li at 2.02–2.34 Å, 1 Co at 2.03 Å
O ×1 at 0.5056 0.8216 0.4083; neighbours 2 Co at 1.88 Å, 4 Li at 1.98–2.13 Å
O ×1 at 0.9836 0.6346 0.5944; neighbours 1 Co at 1.77 Å, 5 Li at 1.92–2.30 Å
O ×1 at 0.4877 0.4606 0.7462; neighbours 3 Co at 1.88–1.96 Å, 3 Li at 2.07–2.16 Å
O ×1 at 0.9710 0.3072 0.9109; neighbours 1 Mn at 1.93 Å, 2 Co at 1.95–1.97 Å, 3 Li at 2.01–2.13 Å
O ×1 at 0.5224 0.5359 0.2517; neighbours 1 Mn at 1.86 Å, 2 Co at 2.00 Å, 3 Li at 2.05–2.20 Å
O ×1 at 0.0115 0.3590 0.4116; neighbours 1 Co at 1.82 Å, 5 Li at 1.87–2.08 Å
O ×1 at 0.4924 0.1781 0.5947; neighbours 2 Co at 1.86–1.91 Å, 4 Li at 1.97–2.15 Å
O ×1 at 0.9867 0.0286 0.7554; neighbours 3 Co at 1.89–1.97 Å, 3 Li at 2.04–2.28 Å
O ×1 at 0.4462 0.8424 0.9147; neighbours 2 Mn at 1.88–2.12 Å, 1 Co at 1.96 Å, 3 Li at 2.01–2.14 Å
O ×1 at 0.0336 0.6917 0.0906; neighbours 3 Mn at 1.94–2.00 Å, 3 Li at 2.09–2.36 Å
Volume 197.5 Å³ per formula unit, formation energy -1.859 eV/atom